# Crystal structures of BSbO3 (computed, machine-learned potential, ±7 meV/atom)

A) P-1, 66.0 Å³ per formula unit, energy above the lowest 0 meV/atom
   B: 3 O at 1.36–1.39 Å
   Sb: 3 O at 1.97–2.02 Å
   O: 1 B at 1.39 Å, 1 Sb at 2.00 Å
   O: 1 B at 1.36 Å, 1 Sb at 2.02 Å
   O: 1 B at 1.37 Å, 1 Sb at 1.97 Å
B) C2/c, 69.0 Å³ per formula unit, energy above the lowest 34 meV/atom
   B: 3 O at 1.36–1.39 Å
   Sb: 3 O at 1.96–2.02 Å
   O: 1 B at 1.39 Å, 1 Sb at 1.98 Å
   O: 1 B at 1.36 Å, 1 Sb at 2.02 Å
   O: 1 B at 1.37 Å, 1 Sb at 1.96 Å
C) R3m, 63.5 Å³ per formula unit, energy above the lowest 32 meV/atom
   B: 3 O at 1.37 Å
   Sb: 3 O at 1.99 Å
   O: 1 B at 1.37 Å, 1 Sb at 1.99 Å

---

# Crystal structures of BSiO3 (±0.8 kcal/mol)

1) Cm, 46.9 Å³ per formula unit, relative energy 41.0 kcal/mol; a = 4.881 Å, b = 4.658 Å, c = 4.202 Å, β = 101.1 °
   Si (0.026, 0.000, 0.046): 5 O at 1.60–1.82 Å, 1 B at 2.32 Å
   B (0.324, 0.000, 0.676): 3 O at 1.42–1.53 Å, 1 Si at 2.32 Å
   O (0.287, 0.233, 0.923): 1 B at 1.53 Å, 2 Si at 1.72–1.82 Å
   O (0.077, 0.000, 0.433): 1 B at 1.42 Å, 1 Si at 1.60 Å
2) P1, 70.4 Å³ per formula unit, relative energy 0.0 kcal/mol; a = 4.533 Å, b = 4.547 Å, c = 4.576 Å, α = 62.3 °, β = 62.4 °, γ = 62.7 °
   Si (0.191, 0.191, 0.193): 3 O at 1.63 Å
   B (0.577, 0.577, 0.576): 3 O at 1.36 Å
   O (0.321, 0.890, 0.522): 1 B at 1.36 Å, 1 Si at 1.63 Å
   O (0.522, 0.320, 0.889): 1 B at 1.36 Å, 1 Si at 1.63 Å
   O (0.890, 0.522, 0.319): 1 B at 1.36 Å, 1 Si at 1.63 Å

---

# Crystal structures of BSn3 (±0.6 kcal/mol)

1) Imm2, 87.5 Å³ per formula unit, energy above the lowest 0.0 kcal/mol; a = 3.838 Å, b = 10.396 Å, c = 4.389 Å
   Sn (0.000, 0.812, 0.172): 1 B at 2.28 Å, 7 Sn at 3.19–3.38 Å
   Sn (0.000, 0.500, 0.221): 2 B at 2.28 Å, 6 Sn at 3.25–3.38 Å
   B (0.500, 0.500, 0.940): 4 Sn at 2.28 Å
2) Fm-3m, 87.5 Å³ per formula unit, energy above the lowest 43.5 kcal/mol; a = 7.047 Å
   Sn (0.750, 0.250, 0.250): 4 Sn at 3.05 Å
   Sn (0.000, 0.000, 0.000): 8 Sn at 3.05 Å
   B (0.500, 0.000, 0.000): no near neighbours
3) Cm, 87.6 Å³ per formula unit, energy above the lowest 2.9 kcal/mol; a = 11.354 Å, b = 4.113 Å, c = 4.004 Å, β = 110.4 °
   Sn (0.166, 0.500, 0.134): 1 B at 2.47 Å, 6 Sn at 3.02–3.23 Å
   Sn (0.038, 0.000, 0.526): 2 B at 2.40 Å, 7 Sn at 3.13–3.27 Å
   Sn (0.335, 0.000, 0.622): 2 B at 2.31–2.50 Å, 5 Sn at 3.02–3.27 Å
   B (0.961, 0.500, 0.218): 5 Sn at 2.31–2.50 Å

---

# Crystal structures of Ba10MgAs6Cl2O24 (±30 kJ/mol)

a) P1, 763.1 Å³ per formula unit, relative energy 0.0 kJ/mol; a = 7.728 Å, b = 10.497 Å, c = 10.671 Å, α = 118.2 °, β = 90.7 °, γ = 90.2 °
   Ba: 6 to 9 O at 2.43–3.64 Å, 0 to 2 Cl at 3.09–3.66 Å
   Mg: 4 O at 1.86–2.00 Å
   As: 3 to 4 O at 1.68–1.81 Å
   Cl: 6 Ba at 3.09–3.66 Å
   O: 0 to 1 As at 1.68–1.81 Å, 3 to 4 Ba at 2.43–3.64 Å, 0 to 1 Mg at 1.86–2.00 Å

b) P1, 755.1 Å³ per formula unit, relative energy 169.8 kJ/mol; a = 7.761 Å, b = 10.251 Å, c = 10.683 Å, α = 117.2 °, β = 90.9 °, γ = 91.5 °
   Ba: 6 to 9 O at 2.40–3.51 Å, 0 to 2 Cl at 2.98–3.58 Å
   Mg: 4 O at 1.93–2.48 Å
   As: 3 to 4 O at 1.67–1.75 Å
   Cl: 6 Ba at 2.98–3.58 Å
   O: 0 to 1 As at 1.67–1.75 Å, 0 to 1 Mg at 1.93–2.48 Å, 2 to 4 Ba at 2.40–3.51 Å

c) Pm, 769.7 Å³ per formula unit, relative energy 151.7 kJ/mol; a = 10.563 Å, b = 7.671 Å, c = 10.734 Å, β = 117.7 °
   Ba: 6 to 9 O at 2.46–3.39 Å, 0 to 2 Cl at 3.18–3.51 Å
   Mg: 4 O at 1.88–1.97 Å, 1 As at 2.44 Å
   As: 3 to 4 O at 1.67–1.80 Å, 0 to 1 Mg at 2.44 Å
   Cl: 6 Ba at 3.18–3.51 Å
   O: 0 to 1 As at 1.67–1.80 Å, 2 to 4 Ba at 2.46–3.39 Å, 0 to 1 Mg at 1.88–1.97 Å

d) P1, 781.3 Å³ per formula unit, relative energy 175.7 kJ/mol; a = 7.705 Å, b = 10.507 Å, c = 10.721 Å, α = 115.7 °, β = 91.7 °, γ = 91.3 °
   Ba: 6 to 9 O at 2.53–3.63 Å, 0 to 2 Cl at 3.21–3.99 Å
   Mg: 2 O at 1.88–1.89 Å, 2 Cl at 2.42–2.45 Å
   As: 3 to 4 O at 1.68–1.79 Å
   Cl: 1 Mg at 2.42–2.45 Å, 5 to 6 Ba at 3.21–3.99 Å
   O: 0 to 1 As at 1.68–1.79 Å, 0 to 1 Mg at 1.88–1.89 Å, 2 to 4 Ba at 2.53–3.63 Å

e) P-1, 749.6 Å³ per formula unit, relative energy 222.3 kJ/mol; a = 7.624 Å, b = 10.548 Å, c = 10.596 Å, α = 61.7 °, β = 88.9 °, γ = 87.6 °
   Ba: 6 to 9 O at 2.60–3.20 Å, 0 to 2 Cl at 3.15–3.37 Å
   Mg: 6 O at 2.03–2.22 Å
   As: 4 O at 1.67–1.94 Å
   Cl: 6 Ba at 3.15–3.37 Å
   O: 1 As at 1.67–1.94 Å, 3 Ba at 2.60–3.20 Å, 0 to 1 Mg at 2.03–2.22 Å

f) P1, 785.6 Å³ per formula unit, relative energy 79.7 kJ/mol; a = 7.634 Å, b = 10.533 Å, c = 10.803 Å, α = 115.2 °, β = 90.0 °, γ = 91.5 °
   Ba: 6 to 9 O at 2.51–3.47 Å, 0 to 2 Cl at 3.07–3.83 Å
   Mg: 5 O at 1.86–2.20 Å
   As: 3 to 4 O at 1.66–1.76 Å
   Cl: 6 Ba at 3.07–3.83 Å
   O: 0 to 1 As at 1.66–1.76 Å, 2 to 3 Ba at 2.51–3.47 Å, 0 to 1 Mg at 1.86–2.20 Å

g) P1, 764.3 Å³ per formula unit, relative energy 122.1 kJ/mol; a = 7.736 Å, b = 10.415 Å, c = 10.677 Å, α = 62.9 °, β = 87.1 °, γ = 89.9 °
   Ba: 5 to 9 O at 2.37–3.53 Å, 0 to 2 Cl at 3.17–3.64 Å
   Mg: 4 O at 1.91–2.04 Å
   As: 3 to 4 O at 1.67–1.76 Å
   Cl: 6 Ba at 3.17–3.64 Å
   O: 0 to 1 As at 1.67–1.76 Å, 2 to 4 Ba at 2.37–3.53 Å, 0 to 1 Mg at 1.91–2.04 Å

h) P1, 771.7 Å³ per formula unit, relative energy 122.1 kJ/mol; a = 7.968 Å, b = 10.385 Å, c = 10.645 Å, α = 118.1 °, β = 95.5 °, γ = 91.0 °
   Ba: 6 to 9 O at 2.48–3.56 Å, 0 to 2 Cl at 2.98–3.54 Å
   Mg: 3 O at 1.88–2.01 Å
   As: 3 to 4 O at 1.67–1.75 Å
   Cl: 4 to 5 Ba at 2.98–3.54 Å
   O: 0 to 1 As at 1.67–1.75 Å, 0 to 1 Mg at 1.88–2.01 Å, 2 to 4 Ba at 2.48–3.56 Å